# NaSm2Se3 polymorphs (computed, ±0.9 kcal/mol)

1) Immm, 157.5 Å³ per formula unit, energy above the lowest 0.0 kcal/mol; a = 4.204 Å, b = 5.904 Å, c = 12.694 Å
   Na (0.000, 0.000, 0.500): 6 Se at 2.95–3.04 Å
   Sm (0.000, 0.000, 0.164): 6 Se at 2.95 Å
   Se (0.000, 0.500, 0.500): 2 Na at 2.95 Å, 4 Sm at 2.96 Å
   Se (0.000, 0.500, 0.173): 4 Sm at 2.95 Å, 2 Na at 3.04 Å

2) C2/c, 157.3 Å³ per formula unit, energy above the lowest 0.2 kcal/mol; a = 7.310 Å, b = 12.568 Å, c = 7.272 Å, β = 109.6 °
   Na (0.500, 0.918, 0.750): 6 Se at 2.98–3.03 Å
   Sm (0.500, 0.247, 0.750): 6 Se at 2.95–2.98 Å
   Sm (0.500, 0.584, 0.750): 6 Se at 2.93–2.96 Å
   Se (0.241, 0.915, 0.999): 4 Sm at 2.93–2.96 Å, 2 Na at 3.00–3.03 Å
   Se (0.250, 0.250, 0.000): 4 Sm at 2.96–2.98 Å, 2 Na at 2.98 Å